Crystal structures (computed, from a machine-learned potential, ±0.7 kcal/mol per atom)

Rb2O3
Space group I-42d (No. 122), 40 atoms in the conventional cell
Cell: a = 8.652 Å, c = 10.374 Å
Rb ×16 at 0.3046 0.5507 0.2078; neighbours 10 O at 2.69–3.70 Å
O ×8 at 0.5000 0.0000 0.8238; neighbours 1 O at 1.53 Å, 6 Rb at 2.69–2.93 Å
O ×16 at 0.2234 0.8695 0.4355; neighbours 1 O at 1.34 Å, 7 Rb at 2.85–3.70 Å
Volume 97.1 Å³ per formula unit, formation energy -121 kcal/mol

---

Rb9O2
Space group P2_1/m (No. 11), 22 atoms in the conventional cell
Cell: a = 8.275 Å, b = 13.886 Å, c = 11.566 Å, β = 104.98 °
Rb ×4 at 0.7300 0.1087 0.9607; neighbours 1 O at 2.70 Å
Rb ×4 at 0.9410 0.1224 0.6844; neighbours 2 O at 2.81 Å
Rb ×2 at 0.0263 0.2500 0.3934; neighbours 1 O at 2.68 Å
Rb ×2 at 0.1557 0.2500 0.9976; neighbours 1 O at 2.69 Å
Rb ×2 at 0.5634 0.2500 0.6549; neighbours 2 O at 2.78–2.80 Å
Rb ×4 at 0.6073 0.3913 0.3635; neighbours 1 O at 2.69 Å
O ×2 at 0.1514 0.7500 0.1549; neighbours 6 Rb at 2.69–2.81 Å
O ×2 at 0.2227 0.7500 0.4970; neighbours 6 Rb at 2.68–2.81 Å
Volume 642.0 Å³ per formula unit, formation energy -158 kcal/mol

---

Rb16O3
Space group P1 (No. 1), 38 atoms in the conventional cell
Cell: a = 12.152 Å, b = 15.056 Å, c = 15.536 Å, α = 114.22 °, β = 111.43 °, γ = 91.73 °
Rb ×1 at 0.5453 0.4031 0.9285; neighbours 10 Rb at 4.58–5.31 Å
Rb ×1 at 0.9622 0.0900 0.0311; neighbours 11 Rb at 4.76–5.42 Å
Rb ×1 at 0.3567 0.6293 0.8187; neighbours 1 O at 2.76 Å, 9 Rb at 3.84–5.08 Å
Rb ×1 at 0.5235 0.0238 0.9369; neighbours 1 O at 2.76 Å, 9 Rb at 3.90–4.96 Å
Rb ×1 at 0.1566 0.8354 0.1627; neighbours 1 O at 2.83 Å, 9 Rb at 3.81–5.28 Å
Rb ×1 at 0.9964 0.4351 0.0614; neighbours 1 O at 2.82 Å, 9 Rb at 3.80–5.17 Å
Rb ×1 at 0.2945 0.5882 0.0982; neighbours 1 O at 2.77 Å, 10 Rb at 3.87–5.14 Å
Rb ×1 at 0.8693 0.6841 0.1223; neighbours 1 O at 2.74 Å, 8 Rb at 3.81–4.98 Å
Rb ×1 at 0.6702 0.7910 0.8788; neighbours 1 O at 2.77 Å, 7 Rb at 3.78–4.76 Å
Rb ×1 at 0.2173 0.8608 0.8643; neighbours 1 O at 2.81 Å, 10 Rb at 3.84–5.23 Å
Rb ×1 at 0.1861 0.1888 0.8406; neighbours 1 O at 2.73 Å, 9 Rb at 3.91–5.26 Å
Rb ×1 at 0.8179 0.0472 0.4486; neighbours 2 O at 2.78–2.83 Å, 8 Rb at 3.53–4.92 Å
Rb ×1 at 0.4101 0.1789 0.2123; neighbours 1 O at 2.72 Å, 9 Rb at 3.78–5.15 Å
Rb ×1 at 0.5345 0.4304 0.6191; neighbours 1 O at 2.73 Å, 7 Rb at 3.78–4.94 Å
Rb ×1 at 0.5056 0.4711 0.3626; neighbours 2 O at 2.82–2.84 Å, 8 Rb at 3.52–5.01 Å
Rb ×1 at 0.2451 0.3162 0.3744; neighbours 1 O at 2.72 Å, 7 Rb at 3.78–4.79 Å
Rb ×1 at 0.1344 0.2667 0.6200; neighbours 1 O at 2.69 Å, 7 Rb at 3.91–5.09 Å
Rb ×1 at 0.1388 0.9875 0.5545; neighbours 1 O at 2.69 Å, 7 Rb at 3.91–5.14 Å
Rb ×1 at 0.7405 0.6370 0.3347; neighbours 1 O at 2.71 Å, 9 Rb at 3.83–5.31 Å
Rb ×1 at 0.0031 0.5282 0.4884; neighbours 1 O at 2.73 Å, 7 Rb at 3.76–4.92 Å
Rb ×1 at 0.5419 0.8886 0.4457; neighbours 1 O at 2.66 Å, 8 Rb at 3.86–5.09 Å
Rb ×1 at 0.6003 0.1090 0.7116; neighbours 1 O at 2.68 Å, 9 Rb at 3.84–5.42 Å
Rb ×1 at 0.5022 0.1473 0.4604; neighbours 2 O at 2.81–2.88 Å, 9 Rb at 3.84–5.28 Å
Rb ×1 at 0.8773 0.9930 0.6600; neighbours 2 O at 2.79–2.85 Å, 10 Rb at 3.51–5.30 Å
Rb ×1 at 0.7466 0.3588 0.2239; neighbours 1 O at 2.78 Å, 9 Rb at 3.81–5.35 Å
Rb ×1 at 0.7940 0.6557 0.6029; neighbours 1 O at 2.77 Å, 9 Rb at 3.76–5.10 Å
Rb ×1 at 0.5292 0.8622 0.0828; neighbours 1 O at 2.80 Å, 9 Rb at 3.87–5.16 Å
Rb ×1 at 0.9862 0.5858 0.9000; neighbours 1 O at 2.79 Å, 6 Rb at 3.87–4.91 Å
Rb ×1 at 0.1716 0.6692 0.3144; neighbours 1 O at 2.75 Å, 7 Rb at 3.80–4.85 Å
Rb ×1 at 0.3789 0.7793 0.6684; neighbours 1 O at 2.78 Å, 8 Rb at 3.78–5.24 Å
Rb ×1 at 0.8642 0.2375 0.6954; neighbours 2 O at 2.74–2.77 Å, 9 Rb at 3.51–4.79 Å
Rb ×1 at 0.7269 0.3510 0.4599; neighbours 2 O at 2.74–2.78 Å, 9 Rb at 3.52–4.69 Å
O ×1 at 0.4464 0.8249 0.8754; neighbours 6 Rb at 2.76–2.81 Å
O ×1 at 0.0798 0.6339 0.1104; neighbours 6 Rb at 2.74–2.83 Å
O ×1 at 0.0237 0.1232 0.6402; neighbours 6 Rb at 2.69–2.83 Å
O ×1 at 0.4820 0.3146 0.4143; neighbours 6 Rb at 2.72–2.88 Å
O ×1 at 0.7570 0.5031 0.4111; neighbours 6 Rb at 2.71–2.84 Å
O ×1 at 0.6834 0.0702 0.5650; neighbours 6 Rb at 2.66–2.85 Å
Volume 1179.1 Å³ per formula unit, formation energy -225 kcal/mol

---

Rb19O3
Space group Fm-3c (No. 226), 176 atoms in the conventional cell
Cell: a = 22.699 Å
Rb ×8 at 0.5000 0.0000 0.5000; neighbours 12 Rb at 5.28 Å
Rb ×48 at 0.1142 0.2500 0.2500; neighbours 1 O at 2.59 Å, 4 Rb at 3.87 Å
Rb ×96 at 0.6845 0.5000 0.8587; neighbours 1 O at 2.88 Å, 5 Rb at 3.87–5.28 Å
O ×24 at 0.5000 0.2500 0.7500; neighbours 6 Rb at 2.59–2.88 Å
Volume 1462.0 Å³ per formula unit, formation energy -218 kcal/mol

---

RbO2
Space group C2/m (No. 12), 6 atoms in the conventional cell
Cell: a = 5.254 Å, b = 5.284 Å, c = 4.092 Å, β = 107.01 °
Rb ×2 at 0.0000 0.5000 0.5000; neighbours 10 O at 2.83–3.15 Å
O ×4 at 0.9519 0.0000 0.1345; neighbours 1 O at 1.34 Å, 5 Rb at 2.83–3.15 Å
Volume 54.3 Å³ per formula unit, formation energy -64 kcal/mol

---

Rb2O2
Space group P-1 (No. 2), 4 atoms in the conventional cell
Cell: a = 3.876 Å, b = 4.624 Å, c = 4.949 Å, α = 85.94 °, β = 67.04 °, γ = 89.77 °
Rb ×2 at 0.3627 0.7621 0.2724; neighbours 7 O at 2.72–3.50 Å
O ×2 at 0.0637 0.6164 0.8709; neighbours 1 O at 1.53 Å, 7 Rb at 2.72–3.50 Å
Volume 81.4 Å³ per formula unit, formation energy -107 kcal/mol

* * *

### Rb2O2
Space group Immm (No. 71), 8 atoms in the conventional cell
Cell: a = 4.154 Å, b = 5.939 Å, c = 7.019 Å
Rb ×4 at 0.0000 0.0000 0.2565; neighbours 6 O at 2.80–2.85 Å
O ×4 at 0.5000 0.1287 0.5000; neighbours 1 O at 1.53 Å, 6 Rb at 2.80–2.85 Å
Volume 86.6 Å³ per formula unit, formation energy -112 kcal/mol

### Rb2O2
Space group I4/mmm (No. 139), 4 atoms in the conventional cell
Cell: a = 4.219 Å, c = 5.418 Å
Rb ×2 at 0.5000 0.5000 0.5000; neighbours 6 O at 2.71–2.98 Å
O ×2 at 0.5000 0.5000 0.0000; neighbours 6 Rb at 2.71–2.98 Å
Volume 96.4 Å³ per formula unit, formation energy -73 kcal/mol